Relaxed crystal structure (computed, machine-learned potential, ±1.2 kcal/mol per atom)

### IrC2
Space group C2/m (No. 12), 12 atoms in the conventional cell
Cell: a = 6.743 Å, b = 3.037 Å, c = 5.732 Å, β = 105.25 °
Ir ×4; neighbours 7 C at 2.09–2.13 Å, 5 Ir at 2.86–3.39 Å
C ×4; neighbours 4 Ir at 2.09–2.12 Å
C ×4; neighbours 1 C at 1.41 Å, 3 Ir at 2.11–2.13 Å
Volume 28.3 Å³ per formula unit, formation energy 85 kcal/mol